Relaxed crystal structures (computed, machine-learned potential, ±5 kJ/mol per atom)

Dy5Au2Bi
Space group Cc (No. 9), 32 atoms in the conventional cell
Cell: a = 16.279 Å, b = 7.128 Å, c = 7.364 Å, β = 94.45 °
Dy ×4 at 0.1175 0.0888 0.9044; neighbours 3 Au at 3.05–3.37 Å, 2 Bi at 3.20–3.24 Å, 10 Dy at 3.42–4.48 Å
Dy ×4 at 0.9223 0.4141 0.8516; neighbours 1 Au at 3.08 Å, 2 Bi at 3.14 Å, 10 Dy at 3.19–4.05 Å
Dy ×4 at 0.8865 0.1142 0.5331; neighbours 3 Au at 2.88–3.99 Å, 2 Bi at 3.12–3.15 Å, 11 Dy at 3.19–4.48 Å
Dy ×4 at 0.0878 0.4151 0.5658; neighbours 4 Au at 2.89–4.09 Å, 9 Dy at 3.25–3.91 Å, 2 Bi at 3.28 Å
Dy ×4 at 0.7735 0.6799 0.6047; neighbours 4 Au at 2.88–3.28 Å, 10 Dy at 3.24–4.49 Å, 1 Bi at 3.69 Å
Bi ×4 at 0.9939 0.7895 0.7078; neighbours 9 Dy at 3.12–3.69 Å
Au ×4 at 0.2470 0.7930 0.7120; neighbours 2 Au at 2.81–3.02 Å, 8 Dy at 2.90–4.09 Å
Au ×4 at 0.2217 0.5588 0.3711; neighbours 2 Au at 2.81–3.02 Å, 7 Dy at 2.88–3.99 Å
Volume 213.0 Å³ per formula unit, formation energy −405 kJ/mol

Dy5Au2Bi
Space group I4/mcm (No. 140), 32 atoms in the conventional cell
Cell: a = 7.934 Å, c = 13.216 Å
Dy ×4 at 0.5000 0.5000 0.0000; neighbours 4 Au at 3.08 Å, 2 Bi at 3.30 Å, 8 Dy at 3.54 Å
Dy ×16 at 0.6556 0.1556 0.3577; neighbours 3 Au at 2.99 Å, 2 Bi at 3.32 Å, 11 Dy at 3.49–4.24 Å
Bi ×4 at 0.0000 0.0000 0.2500; neighbours 10 Dy at 3.30 Å
Au ×8 at 0.6370 0.1370 0.0000; neighbours 8 Dy at 2.99–3.08 Å, 1 Au at 3.08 Å
Volume 208.0 Å³ per formula unit, formation energy −585 kJ/mol

Er5Au2Bi
Space group C2 (No. 5), 32 atoms in the conventional cell
Cell: a = 16.933 Å, b = 7.522 Å, c = 6.689 Å, β = 91.51 °
Er ×4 at 0.6218 0.5836 0.6476; neighbours 3 Au at 2.94–3.22 Å, 2 Bi at 3.20–3.32 Å, 11 Er at 3.37–4.53 Å
Er ×4 at 0.5968 0.0467 0.8457; neighbours 2 Au at 3.04–3.11 Å, 2 Bi at 3.19–3.32 Å, 10 Er at 3.21–4.35 Å
Er ×4 at 0.4221 0.9332 0.6506; neighbours 2 Au at 2.89–3.05 Å, 2 Bi at 3.12 Å, 9 Er at 3.27–4.28 Å
Er ×4 at 0.3946 0.4039 0.8464; neighbours 2 Au at 2.85–3.19 Å, 2 Bi at 3.08 Å, 10 Er at 3.39–4.35 Å
Er ×4 at 0.7365 0.7474 0.1758; neighbours 4 Au at 2.81–3.09 Å, 10 Er at 3.21–4.47 Å, 1 Bi at 4.15 Å
Bi ×2 at 0.5000 0.7118 0.0000; neighbours 10 Er at 3.08–4.15 Å
Bi ×2 at 0.5000 0.2829 0.5000; neighbours 8 Er at 3.10–3.32 Å
Au ×4 at 0.7144 0.1167 0.2018; neighbours 2 Au at 2.81–3.01 Å, 6 Er at 2.81–3.11 Å
Au ×4 at 0.2676 0.9217 0.4066; neighbours 2 Au at 2.81–3.01 Å, 7 Er at 2.94–3.22 Å
Volume 212.9 Å³ per formula unit, formation energy −379 kJ/mol

Ho5Au2Bi
Space group I4/mcm (No. 140), 32 atoms in the conventional cell
Cell: a = 7.934 Å, c = 13.071 Å
Ho ×4 at 0.5000 0.5000 0.5000; neighbours 4 Au at 3.08 Å, 2 Bi at 3.27 Å, 8 Ho at 3.53 Å
Ho ×16 at 0.1553 0.6553 0.3582; neighbours 3 Au at 2.97 Å, 2 Bi at 3.32 Å, 11 Ho at 3.49–4.24 Å
Bi ×4 at 0.5000 0.5000 0.2500; neighbours 10 Ho at 3.27–3.32 Å
Au ×8 at 0.6375 0.1375 0.5000; neighbours 8 Ho at 2.97–3.08 Å, 1 Au at 3.09 Å
Volume 205.7 Å³ per formula unit, formation energy −587 kJ/mol


Relaxed crystal structure (±0.05 eV/atom)

Li2AuBi
Space group F-43m (No. 216), 16 atoms in the conventional cell
Cell: a = 6.657 Å
Li ×4 at 0.2500 0.7500 0.2500; neighbours 4 Bi at 2.88 Å, 4 Li at 2.88 Å
Li ×4 at 0.0000 0.0000 0.5000; neighbours 4 Au at 2.88 Å, 4 Li at 2.88 Å, 6 Bi at 3.33 Å
Bi ×4 at 0.0000 0.0000 0.0000; neighbours 10 Li at 2.88–3.33 Å, 4 Au at 2.88 Å
Au ×4 at 0.7500 0.2500 0.7500; neighbours 4 Li at 2.88 Å, 4 Bi at 2.88 Å
Volume 73.8 Å³ per formula unit, formation energy −0.427 eV/atom